Q2NiGe6, Q = Ce, Nd, Tb, Ho, Yb and Lu, space group Amm2 (No. 38) (computed, ±5 kJ/mol per atom)

- Ce2NiGe6: a 4.112 Å, b 4.033 Å, c 21.697 Å, volume per formula unit 179.9 Å³, Q–Ge distance 3.05 Å, formation energy -532 kJ/mol
- Nd2NiGe6: a 4.080 Å, b 4.013 Å, c 21.630 Å, volume per formula unit 177.1 Å³, Q–Ge distance 3.03 Å, formation energy -524 kJ/mol
- Tb2NiGe6: a 4.022 Å, b 3.965 Å, c 21.231 Å, volume per formula unit 169.3 Å³, Q–Ge distance 2.96 Å, formation energy -508 kJ/mol
- Ho2NiGe6: a 4.005 Å, b 3.950 Å, c 21.134 Å, volume per formula unit 167.2 Å³, Q–Ge distance 2.94 Å, formation energy -500 kJ/mol
- Yb2NiGe6: a 4.016 Å, b 3.941 Å, c 21.241 Å, volume per formula unit 168.1 Å³, Q–Ge distance 2.94 Å, formation energy -369 kJ/mol
- Lu2NiGe6: a 3.969 Å, b 3.913 Å, c 20.938 Å, volume per formula unit 162.6 Å³, Q–Ge distance 2.89 Å, formation energy -444 kJ/mol